# Relaxed crystal structures (calculated, machine-learned potential, ±0.03 eV per atom)

LiMn2B2O6
Space group P1 (No. 1), 55 atoms in the conventional cell
Cell: a = 5.184 Å, b = 5.705 Å, c = 21.550 Å, α = 89.09 °, β = 89.40 °, γ = 66.13 °
Li ×1 at 0.6297 0.9529 0.3877; neighbours 4 O at 1.89–2.07 Å
Li ×1 at 0.9518 0.8549 0.8150; neighbours 4 O at 1.87–2.00 Å
Li ×1 at 0.0347 0.1603 0.1863; neighbours 4 O at 1.89–1.97 Å
Li ×1 at 0.4316 0.3495 0.9889; neighbours 4 O at 1.88–1.97 Å
Li ×1 at 0.3642 0.0418 0.6138; neighbours 4 O at 1.85–2.08 Å
Mn ×1 at 0.4707 0.8516 0.8835; neighbours 5 O at 2.06–2.17 Å
Mn ×1 at 0.7327 0.7183 0.5269; neighbours 5 O at 1.91–2.10 Å
Mn ×1 at 0.1394 0.9423 0.3186; neighbours 5 O at 1.89–2.04 Å
Mn ×1 at 0.6825 0.4862 0.2748; neighbours 5 O at 2.03–2.23 Å
Mn ×1 at 0.0818 0.6812 0.0754; neighbours 5 O at 2.07–2.20 Å
Mn ×1 at 0.9291 0.3230 0.9168; neighbours 5 O at 1.91–2.02 Å
Mn ×1 at 0.3026 0.5190 0.7289; neighbours 5 O at 2.03–2.21 Å
Mn ×1 at 0.8462 0.0639 0.6840; neighbours 5 O at 1.90–2.02 Å
Mn ×1 at 0.2771 0.2768 0.4773; neighbours 5 O at 2.01–2.21 Å
Mn ×1 at 0.5399 0.1366 0.1183; neighbours 5 O at 1.88–2.04 Å
B ×1 at 0.3935 0.0005 0.7486; neighbours 3 O at 1.34–1.41 Å
B ×1 at 0.7589 0.5959 0.6582; neighbours 3 O at 1.36–1.39 Å
B ×1 at 0.1804 0.8090 0.4508; neighbours 3 O at 1.36–1.39 Å
B ×1 at 0.6334 0.6047 0.1403; neighbours 3 O at 1.34–1.40 Å
B ×1 at 0.0235 0.7918 0.9419; neighbours 3 O at 1.34–1.42 Å
B ×1 at 0.9953 0.1982 0.0520; neighbours 3 O at 1.35–1.40 Å
B ×1 at 0.3711 0.3874 0.8620; neighbours 3 O at 1.35–1.41 Å
B ×1 at 0.8142 0.1924 0.5529; neighbours 3 O at 1.35–1.40 Å
B ×1 at 0.2338 0.4048 0.3424; neighbours 3 O at 1.34–1.40 Å
B ×1 at 0.5997 0.0071 0.2503; neighbours 3 O at 1.36–1.40 Å
O ×1 at 0.0123 0.8914 0.3999; neighbours 1 B at 1.36 Å, 1 Li at 1.89 Å, 1 Mn at 1.92 Å
O ×1 at 0.5715 0.9444 0.7966; neighbours 1 B at 1.34 Å, 1 Li at 1.87 Å, 1 Mn at 2.06 Å
O ×1 at 0.5416 0.8825 0.3016; neighbours 1 B at 1.40 Å, 1 Li at 2.00 Å, 2 Mn at 2.00–2.16 Å
O ×1 at 0.9437 0.7046 0.6738; neighbours 1 B at 1.38 Å, 2 Mn at 1.92–2.10 Å
O ×1 at 0.4143 0.8636 0.4595; neighbours 1 B at 1.38 Å, 1 Li at 2.07 Å, 2 Mn at 2.10–2.21 Å
O ×1 at 0.8400 0.6755 0.9323; neighbours 1 B at 1.38 Å, 2 Mn at 1.91–2.06 Å
O ×1 at 0.1660 0.9329 0.7456; neighbours 1 B at 1.38 Å, 1 Li at 2.00 Å, 2 Mn at 2.02–2.21 Å
O ×1 at 0.6430 0.7905 0.0980; neighbours 1 B at 1.40 Å, 2 Mn at 1.88–2.15 Å
O ×1 at 0.0181 0.9721 0.8954; neighbours 1 B at 1.42 Å, 2 Mn at 1.93–2.17 Å, 1 Li at 1.95 Å
O ×1 at 0.5908 0.6763 0.6072; neighbours 1 B at 1.36 Å, 1 Mn at 1.92 Å, 1 Li at 1.94 Å
O ×1 at 0.8141 0.5234 0.1877; neighbours 1 B at 1.34 Å, 1 Li at 1.92 Å, 1 Mn at 2.03 Å
O ×1 at 0.2178 0.7198 0.9866; neighbours 1 B at 1.34 Å, 1 Li at 1.95 Å, 1 Mn at 2.07 Å
O ×1 at 0.7288 0.4192 0.6996; neighbours 1 B at 1.39 Å, 2 Mn at 1.90–2.14 Å
O ×1 at 0.1020 0.6763 0.4968; neighbours 1 B at 1.39 Å, 2 Mn at 1.94–2.13 Å
O ×1 at 0.5951 0.4543 0.8670; neighbours 1 B at 1.37 Å, 2 Mn at 1.92–2.13 Å
O ×1 at 0.4463 0.4943 0.1266; neighbours 1 B at 1.39 Å, 2 Mn at 1.91–2.07 Å
O ×1 at 0.8461 0.3628 0.5097; neighbours 1 B at 1.39 Å, 2 Mn at 1.91–2.19 Å
O ×1 at 0.2538 0.5903 0.3015; neighbours 1 B at 1.40 Å, 2 Mn at 1.89–2.13 Å
O ×1 at 0.8195 0.2520 0.0030; neighbours 1 B at 1.35 Å, 1 Li at 1.88 Å, 1 Mn at 2.02 Å
O ×1 at 0.1777 0.4842 0.8167; neighbours 1 B at 1.35 Å, 1 Li at 1.96 Å, 1 Mn at 2.03 Å
O ×1 at 0.4073 0.3168 0.3910; neighbours 1 B at 1.34 Å, 1 Li at 1.93 Å, 1 Mn at 2.01 Å
O ×1 at 0.9441 0.0716 0.1040; neighbours 1 B at 1.40 Å, 1 Li at 1.96 Å, 2 Mn at 2.00–2.14 Å
O ×1 at 0.3294 0.2422 0.9113; neighbours 1 B at 1.41 Å, 2 Mn at 1.94–2.14 Å, 1 Li at 1.94 Å
O ×1 at 0.8286 0.0705 0.2536; neighbours 1 B at 1.38 Å, 1 Li at 1.97 Å, 2 Mn at 2.04–2.23 Å
O ×1 at 0.2179 0.2713 0.0560; neighbours 1 B at 1.38 Å, 1 Li at 1.97 Å, 2 Mn at 2.04–2.20 Å
O ×1 at 0.6127 0.0910 0.5427; neighbours 1 B at 1.40 Å, 2 Mn at 1.99–2.16 Å, 1 Li at 2.08 Å
O ×1 at 0.0435 0.3006 0.3266; neighbours 1 B at 1.39 Å, 2 Mn at 1.91–2.07 Å
O ×1 at 0.4433 0.1269 0.6959; neighbours 1 B at 1.41 Å, 1 Li at 1.93 Å, 2 Mn at 1.98–2.18 Å
O ×1 at 0.4208 0.0742 0.2012; neighbours 1 B at 1.36 Å, 1 Li at 1.89 Å, 1 Mn at 1.96 Å
O ×1 at 0.9854 0.1198 0.6028; neighbours 1 B at 1.35 Å, 1 Li at 1.85 Å, 1 Mn at 1.96 Å
Volume 116.5 Å³ per formula unit, formation energy −26.11 eV per formula unit

---

LiMn2B8O14
Space group Amm2 (No. 38), 50 atoms in the conventional cell
Cell: a = 5.174 Å, b = 10.877 Å, c = 6.759 Å
Li ×2 at 0.0000 0.0000 0.5534; neighbours 5 O at 2.02–2.27 Å
Mn ×2 at 0.5000 0.0000 0.7925; neighbours 7 O at 2.11–2.67 Å
Mn ×2 at 0.0000 0.0000 0.2147; neighbours 7 O at 2.18–2.69 Å
B ×4 at 0.5000 0.1196 0.2078; neighbours 4 O at 1.41–1.60 Å
B ×4 at 0.0000 0.1236 0.7996; neighbours 4 O at 1.45–1.52 Å
B ×8 at 0.7464 0.2088 0.4971; neighbours 4 O at 1.42–1.57 Å
O ×2 at 0.0000 0.0000 0.8887; neighbours 2 B at 1.47 Å, 3 Mn at 2.20–2.67 Å, 1 Li at 2.27 Å
O ×2 at 0.5000 0.0000 0.1051; neighbours 2 B at 1.47 Å, 3 Mn at 2.11–2.69 Å
O ×4 at 0.5000 0.7137 0.5255; neighbours 3 B at 1.54–1.60 Å
O ×4 at 0.0000 0.7138 0.4713; neighbours 3 B at 1.52–1.57 Å
O ×8 at 0.2741 0.8632 0.3221; neighbours 2 B at 1.41 Å, 1 Mn at 2.18 Å
O ×8 at 0.2255 0.8673 0.6730; neighbours 2 B at 1.45 Å, 1 Li at 2.02 Å, 1 Mn at 2.18 Å
Volume 190.2 Å³ per formula unit, formation energy −60.86 eV per formula unit

---

Li3Mn4B4O12
Space group P1 (No. 1), 46 atoms in the conventional cell
Cell: a = 5.191 Å, b = 8.948 Å, c = 10.095 Å, α = 88.89 °, β = 88.38 °, γ = 89.66 °
Li ×1 at 0.0536 0.0846 0.3285; neighbours 4 O at 1.86–2.03 Å
Li ×1 at 0.1010 0.0692 0.8393; neighbours 4 O at 1.86–2.00 Å
Li ×1 at 0.4177 0.4222 0.6072; neighbours 5 O at 1.98–2.47 Å
Li ×1 at 0.5614 0.5877 0.3440; neighbours 4 O at 1.88–2.16 Å
Li ×1 at 0.5944 0.5775 0.8315; neighbours 4 O at 1.86–2.07 Å
Li ×1 at 0.9173 0.9135 0.1030; neighbours 4 O at 1.92–2.13 Å
Mn ×1 at 0.0609 0.7503 0.3754; neighbours 5 O at 2.01–2.20 Å
Mn ×1 at 0.0725 0.4027 0.8661; neighbours 5 O at 1.89–2.02 Å
Mn ×1 at 0.4157 0.1002 0.1142; neighbours 5 O at 2.02–2.28 Å
Mn ×1 at 0.4042 0.7733 0.6198; neighbours 5 O at 1.91–2.16 Å
Mn ×1 at 0.5728 0.2570 0.3657; neighbours 5 O at 2.05–2.25 Å
Mn ×1 at 0.6009 0.9159 0.8680; neighbours 5 O at 2.04–2.19 Å
Mn ×1 at 0.9265 0.5768 0.1239; neighbours 5 O at 2.01–2.30 Å
Mn ×1 at 0.9265 0.2237 0.6121; neighbours 5 O at 1.98–2.33 Å
B ×1 at 0.0816 0.4166 0.3825; neighbours 3 O at 1.37–1.39 Å
B ×1 at 0.0932 0.7478 0.8683; neighbours 3 O at 1.35–1.41 Å
B ×1 at 0.4195 0.7604 0.1315; neighbours 3 O at 1.35–1.39 Å
B ×1 at 0.4293 0.0771 0.6281; neighbours 3 O at 1.35–1.41 Å
B ×1 at 0.5672 0.9267 0.3739; neighbours 3 O at 1.34–1.42 Å
B ×1 at 0.5748 0.2521 0.8632; neighbours 3 O at 1.36–1.40 Å
B ×1 at 0.9051 0.2491 0.1119; neighbours 3 O at 1.36–1.41 Å
B ×1 at 0.9255 0.5742 0.6327; neighbours 3 O at 1.36–1.42 Å
O ×1 at 0.0272 0.1157 0.1299; neighbours 1 B at 1.36 Å, 2 Li at 1.93–2.03 Å, 1 Mn at 2.02 Å
O ×1 at 0.0791 0.6871 0.5825; neighbours 1 B at 1.37 Å, 2 Mn at 1.91–2.16 Å
O ×1 at 0.0393 0.3701 0.0510; neighbours 1 B at 1.41 Å, 2 Mn at 1.89–2.08 Å
O ×1 at 0.0529 0.4423 0.6769; neighbours 1 B at 1.42 Å, 2 Mn at 1.94–2.18 Å, 1 Li at 2.01 Å
O ×1 at 0.1562 0.7642 0.1621; neighbours 1 B at 1.39 Å, 1 Li at 1.92 Å, 2 Mn at 2.11–2.20 Å
O ×1 at 0.1740 0.0597 0.6506; neighbours 1 B at 1.35 Å, 1 Li at 1.94 Å, 1 Mn at 1.98 Å
O ×1 at 0.3370 0.4362 0.4059; neighbours 1 B at 1.37 Å, 2 Li at 1.88–2.09 Å, 1 Mn at 2.05 Å
O ×1 at 0.3456 0.7400 0.8127; neighbours 1 B at 1.41 Å, 1 Li at 1.95 Å, 2 Mn at 1.98–2.16 Å
O ×1 at 0.4129 0.0444 0.3352; neighbours 1 B at 1.38 Å, 1 Li at 1.90 Å, 2 Mn at 2.11–2.28 Å
O ×1 at 0.4370 0.1265 0.8993; neighbours 1 B at 1.37 Å, 1 Li at 1.94 Å, 2 Mn at 2.09–2.18 Å
O ×1 at 0.4461 0.7971 0.4304; neighbours 1 B at 1.42 Å, 2 Mn at 1.93–2.14 Å, 1 Li at 2.16 Å
O ×1 at 0.4562 0.3872 0.8488; neighbours 1 B at 1.36 Å, 2 Li at 1.86–2.47 Å, 1 Mn at 2.00 Å
O ×1 at 0.5591 0.6375 0.1606; neighbours 1 B at 1.35 Å, 1 Li at 1.90 Å, 1 Mn at 2.01 Å
O ×1 at 0.5391 0.2100 0.5858; neighbours 1 B at 1.38 Å, 1 Li at 2.01 Å, 2 Mn at 2.04–2.25 Å
O ×1 at 0.5384 0.8859 0.0745; neighbours 1 B at 1.39 Å, 1 Li at 2.01 Å, 2 Mn at 2.06–2.11 Å
O ×1 at 0.5900 0.9524 0.6533; neighbours 1 B at 1.41 Å, 2 Mn at 1.92–2.19 Å
O ×1 at 0.6584 0.2718 0.1575; neighbours 1 B at 1.36 Å, 2 Mn at 2.05–2.14 Å
O ×1 at 0.6649 0.5854 0.6373; neighbours 1 B at 1.36 Å, 2 Li at 1.98 Å, 1 Mn at 2.16 Å
O ×1 at 0.8245 0.9279 0.3558; neighbours 1 B at 1.34 Å, 1 Li at 1.86 Å, 1 Mn at 2.01 Å
O ×1 at 0.8407 0.2344 0.8396; neighbours 1 B at 1.40 Å, 2 Mn at 1.96–2.33 Å, 1 Li at 2.00 Å
O ×1 at 0.9285 0.5328 0.3382; neighbours 1 B at 1.38 Å, 1 Li at 1.97 Å, 2 Mn at 2.11–2.19 Å
O ×1 at 0.9608 0.6164 0.8980; neighbours 1 B at 1.39 Å, 2 Mn at 2.02–2.30 Å, 1 Li at 2.07 Å
O ×1 at 0.9681 0.2776 0.4069; neighbours 1 B at 1.39 Å, 1 Li at 1.96 Å, 2 Mn at 2.12 Å
O ×1 at 0.9856 0.8816 0.8960; neighbours 1 B at 1.35 Å, 2 Li at 1.86–2.13 Å, 1 Mn at 2.04 Å
Volume 234.3 Å³ per formula unit, formation energy −55.88 eV per formula unit


# Relaxed crystal structure (±0.7 kcal/mol per atom)

### Li3Mn4B4O12
Space group P-1 (No. 2), 46 atoms in the conventional cell
Cell: a = 6.061 Å, b = 8.859 Å, c = 9.475 Å, α = 77.97 °, β = 80.62 °, γ = 73.55 °
Li ×2 at 0.3214 0.6170 0.9961
Li ×2 at 0.4134 0.8939 0.2441
Li ×2 at 0.1875 0.3828 0.5020
Mn ×2 at 0.0155 0.8108 0.2229
Mn ×2 at 0.2150 0.7077 0.5351
Mn ×2 at 0.7359 0.7121 0.0189
Mn ×2 at 0.5350 0.7943 0.7151
B ×2 at 0.0503 0.4703 0.2305
B ×2 at 0.4664 0.5426 0.2710
B ×2 at 0.2888 0.9601 0.9663
B ×2 at 0.7571 0.9656 0.4754
O ×2 at 0.1907 0.9663 0.1044
O ×2 at 0.0446 0.6053 0.1262
O ×2 at 0.2556 0.8936 0.6265
O ×2 at 0.7004 0.8993 0.1291
O ×2 at 0.3556 0.6828 0.3217
O ×2 at 0.1881 0.3243 0.1964
O ×2 at 0.0652 0.5225 0.6341
O ×2 at 0.5703 0.5373 0.1325
O ×2 at 0.6522 0.9762 0.6129
O ×2 at 0.4605 0.3980 0.3659
O ×2 at 0.1133 0.1782 0.5610
O ×2 at 0.3973 0.8161 0.9191
Volume 237.1 Å³ per formula unit, formation energy -1291 kcal/mol


# MnB4O7 polymorphs (±7 meV/atom)

a) Cmcm, 92.7 Å³ per formula unit, energy above the lowest 16 meV/atom
   Mn: 5 O at 2.12 Å
   B: 4 O at 1.42–1.57 Å
   O: 2 to 3 B at 1.42–1.57 Å, 0 to 1 Mn at 2.12 Å
b) Pbca, 120.6 Å³ per formula unit, energy above the lowest 0 meV/atom
   Mn: 5 O at 2.08–2.39 Å
   B: 3 to 4 O at 1.34–1.53 Å
   O: 2 B at 1.34–1.53 Å, 0 to 1 Mn at 2.08–2.39 Å